## Crystal structures (calculated, ±0.7 kcal/mol per atom)

### MoTeSe
Space group P-3m1 (No. 164), 12 atoms in the conventional cell
Cell: a = 3.389 Å, c = 36.928 Å
Te ×2 at 0.3333 0.6667 0.4539
Te ×2 at 0.6667 0.3333 0.6464
Mo ×2 at 0.3333 0.6667 0.2216
Mo ×2 at 0.3333 0.6667 0.5963
Se ×2 at 0.3333 0.6667 0.8224
Se ×2 at 0.6667 0.3333 0.2658
Volume 91.8 Å³ per formula unit, formation energy -35 kcal/mol

### CsMg6SiO8
Space group Pm (No. 6), 16 atoms in the conventional cell
Cell: a = 4.163 Å, b = 7.260 Å, c = 6.677 Å, β = 90.44 °
Cs ×1 at 0.5068 0.5000 0.6441
Mg ×1 at 0.0033 0.0000 0.8955
Mg ×1 at 0.5016 0.0000 0.5808
Mg ×2 at 0.5064 0.2268 0.0942
Mg ×2 at 0.0004 0.2199 0.3867
Si ×1 at 0.0430 0.5000 0.0964
O ×2 at 0.0004 0.2384 0.0772
O ×2 at 0.5004 0.2006 0.3856
O ×1 at 0.4342 0.5000 0.0526
O ×1 at 0.5028 0.0000 0.9033
O ×1 at 0.9910 0.5000 0.3419
O ×1 at 0.0018 0.0000 0.5931
Volume 201.8 Å³ per formula unit, formation energy -978 kcal/mol

### TlCu7S4
Space group P1 (No. 1), 12 atoms in the conventional cell
Cell: a = 3.832 Å, b = 7.324 Å, c = 7.408 Å, α = 86.19 °, β = 75.36 °, γ = 75.28 °
Tl ×1 at 0.2518 0.5064 0.5134
Cu ×1 at 0.2422 0.8172 0.1188
Cu ×1 at 0.2092 0.1674 0.8832
Cu ×1 at 0.9364 0.8754 0.8355
Cu ×1 at 0.6599 0.1004 0.1462
Cu ×1 at 0.5195 0.4307 0.0059
Cu ×1 at 0.5437 0.9388 0.5903
Cu ×1 at 0.0705 0.0823 0.3883
S ×1 at 0.0066 0.3209 0.1645
S ×1 at 0.5181 0.6927 0.8301
S ×1 at 0.6485 0.8237 0.3026
S ×1 at 0.7954 0.1682 0.6933
Volume 194.6 Å³ per formula unit, formation energy -80 kcal/mol

### Pb2BiF7
Space group Cm (No. 8), 20 atoms in the conventional cell
Cell: a = 5.885 Å, b = 17.939 Å, c = 4.213 Å, β = 134.26 °
Bi ×2 at 0.1182 0.5000 0.2387
Pb ×4 at 0.0059 0.8308 0.0121
F ×4 at 0.5057 0.7502 0.5082
F ×4 at 0.9905 0.5903 0.4531
F ×4 at 0.9577 0.9090 0.4472
F ×2 at 0.9622 0.0000 0.9201
Volume 159.3 Å³ per formula unit, formation energy -535 kcal/mol


## Crystal structure (±3 kJ/mol per atom)

Dy2TiO5
Space group C2/c (No. 15), 32 atoms in the conventional cell
Cell: a = 10.997 Å, b = 5.255 Å, c = 7.353 Å, β = 110.30 °
Dy ×8 at 0.6691 0.0368 0.8287
Ti ×4 at 0.0000 0.0000 0.0000
O ×8 at 0.8509 0.2435 0.8939
O ×8 at 0.6312 0.7470 0.0239
O ×4 at 0.0000 0.8519 0.7500
Volume 99.6 Å³ per formula unit, formation energy -2815 kJ/mol